# Crystal structures (calculated, machine-learned potential, ±3 kJ/mol per atom)

### Ba3Cr2WO9
Space group P6_3/mmc (No. 194), 30 atoms in the conventional cell
Cell: a = 5.677 Å, c = 13.948 Å
Ba ×2 at 0.0000 0.0000 0.2500
Ba ×4 at 0.3333 0.6667 0.1012
Cr ×4 at 0.3333 0.6667 0.6605
W ×2 at 0.0000 0.0000 0.5000
O ×6 at 0.5149 0.0297 0.2500
O ×12 at 0.1608 0.3216 0.9215
Volume 194.7 Å³ per formula unit, formation energy -4119 kJ/mol

### BaYCr4O7
Space group P6_3mc (No. 186), 26 atoms in the conventional cell
Cell: a = 6.177 Å, c = 10.722 Å
Ba ×2 at 0.3333 0.6667 0.9813
Y ×2 at 0.3333 0.6667 0.3906
Cr ×6 at 0.1882 0.3765 0.6804
Cr ×2 at 0.0000 0.0000 0.9164
O ×6 at 0.1542 0.3085 0.5049
O ×2 at 0.0000 0.0000 0.2348
O ×6 at 0.4870 0.9741 0.7850
Volume 177.1 Å³ per formula unit, formation energy -2883 kJ/mol